Crystal structures (computed, machine-learned potential, ±1.2 kcal/mol per atom)

### CrN2
Space group P1 (No. 1), 54 atoms in the conventional cell
Cell: a = 6.510 Å, b = 10.213 Å, c = 11.130 Å, α = 103.01 °, β = 100.23 °, γ = 103.81 °
Cr ×1 at 0.1925 0.1622 0.4683; neighbours 5 N at 1.90–2.10 Å, 1 Cr at 2.58 Å
Cr ×1 at 0.8502 0.3989 0.8969; neighbours 4 N at 1.71–1.87 Å, 1 Cr at 2.50 Å
Cr ×1 at 0.7396 0.3601 0.1556; neighbours 5 N at 1.92–2.03 Å
Cr ×1 at 0.3369 0.9056 0.4759; neighbours 5 N at 1.87–2.26 Å, 1 Cr at 2.53 Å
Cr ×1 at 0.9807 0.8602 0.5656; neighbours 4 N at 1.73–1.92 Å
Cr ×1 at 0.2840 0.4699 0.1264; neighbours 5 N at 1.73–2.08 Å, 1 Cr at 2.59 Å
Cr ×1 at 0.4770 0.4194 0.9015; neighbours 5 N at 1.69–2.09 Å, 2 Cr at 2.50–2.55 Å
Cr ×1 at 0.7906 0.1535 0.3926; neighbours 5 N at 1.67–1.98 Å, 1 Cr at 2.58 Å
Cr ×1 at 0.1735 0.3145 0.6979; neighbours 5 N at 1.60–2.10 Å, 1 Cr at 2.55 Å
Cr ×1 at 0.6576 0.2175 0.6058; neighbours 4 N at 1.72–2.39 Å
Cr ×1 at 0.6560 0.6835 0.2532; neighbours 5 N at 1.65–2.48 Å
Cr ×1 at 0.0765 0.6577 0.1783; neighbours 5 N at 1.78–2.05 Å, 1 Cr at 2.59 Å
Cr ×1 at 0.6584 0.8792 0.7523; neighbours 4 N at 1.59–1.93 Å
Cr ×1 at 0.1919 0.2187 0.1532; neighbours 5 N at 1.68–2.07 Å, 1 Cr at 2.59 Å
Cr ×1 at 0.7004 0.6944 0.9861; neighbours 5 N at 1.64–2.05 Å
Cr ×1 at 0.3689 0.0259 0.3022; neighbours 5 N at 1.95–2.21 Å, 2 Cr at 2.53–2.54 Å
Cr ×1 at 0.9781 0.1210 0.8248; neighbours 5 N at 1.60–2.14 Å
Cr ×1 at 0.9748 0.8895 0.1894; neighbours 5 N at 1.75–2.07 Å, 2 Cr at 2.54–2.59 Å
N ×1 at 0.4222 0.2613 0.6187; neighbours 3 Cr at 1.72–2.10 Å
N ×1 at 0.3576 0.6231 0.2489; neighbours 3 Cr at 1.73–2.00 Å
N ×1 at 0.6605 0.7835 0.8835; neighbours 2 Cr at 1.64–1.93 Å
N ×1 at 0.5637 0.2487 0.3574; neighbours 2 N at 1.31 Å, 2 Cr at 1.98–2.21 Å
N ×1 at 0.6434 0.0306 0.8183; neighbours 2 Cr at 1.59–2.14 Å
N ×1 at 0.0560 0.1380 0.9733; neighbours 2 Cr at 1.60–1.94 Å
N ×1 at 0.9877 0.7359 0.0561; neighbours 3 Cr at 1.80–1.93 Å
N ×1 at 0.1520 0.0290 0.1573; neighbours 3 Cr at 1.75–1.96 Å
N ×1 at 0.1392 0.9995 0.5273; neighbours 3 Cr at 1.73–1.90 Å
N ×1 at 0.0624 0.4996 0.0235; neighbours 3 Cr at 1.71–2.05 Å
N ×1 at 0.4765 0.5455 0.0293; neighbours 4 Cr at 1.69–2.48 Å
N ×1 at 0.5819 0.0465 0.4668; neighbours 4 Cr at 1.91–2.03 Å
N ×1 at 0.2544 0.2431 0.8229; neighbours 3 Cr at 1.77–1.93 Å
N ×1 at 0.8860 0.2697 0.7600; neighbours 4 Cr at 1.87–2.09 Å
N ×1 at 0.6810 0.8054 0.1559; neighbours 3 Cr at 1.82–2.01 Å
N ×1 at 0.1849 0.8448 0.3015; neighbours 4 Cr at 1.89–1.97 Å
N ×1 at 0.2085 0.7886 0.5904; neighbours 1 N at 1.22 Å, 2 Cr at 1.81–2.08 Å
N ×1 at 0.6659 0.3200 0.9737; neighbours 3 Cr at 1.74–1.95 Å
N ×1 at 0.1961 0.8072 0.8713; neighbours 1 N at 1.10 Å
N ×1 at 0.9200 0.0498 0.3187; neighbours 3 Cr at 1.67–2.09 Å
N ×1 at 0.9222 0.9329 0.7169; neighbours 3 Cr at 1.81–1.93 Å
N ×1 at 0.0384 0.3293 0.1686; neighbours 3 Cr at 1.68–2.08 Å
N ×1 at 0.3045 0.9027 0.9431; neighbours 1 N at 1.10 Å
N ×1 at 0.7130 0.2794 0.2950; neighbours 1 N at 1.31 Å, 2 Cr at 1.93–1.96 Å
N ×1 at 0.3524 0.2324 0.3362; neighbours 1 N at 1.32 Å, 3 Cr at 2.07–2.10 Å
N ×1 at 0.7217 0.5209 0.8606; neighbours 3 Cr at 1.74–2.04 Å
N ×1 at 0.4260 0.3306 0.1379; neighbours 3 Cr at 1.73–1.96 Å
N ×1 at 0.3982 0.7905 0.6231; neighbours 1 N at 1.22 Å, 2 Cr at 1.89–2.26 Å
N ×1 at 0.9830 0.2536 0.5302; neighbours 4 Cr at 1.72–2.39 Å
N ×1 at 0.7902 0.5004 0.6022; neighbours 1 N at 1.10 Å
N ×1 at 0.8429 0.5620 0.2179; neighbours 3 Cr at 1.78–1.96 Å
N ×1 at 0.1411 0.5067 0.4506; neighbours 1 N at 1.10 Å
N ×1 at 0.7789 0.7655 0.4039; neighbours 2 Cr at 1.65–1.92 Å
N ×1 at 0.3116 0.5046 0.4670; neighbours 1 N at 1.10 Å
N ×1 at 0.3002 0.4782 0.7576; neighbours 2 Cr at 1.60–2.09 Å
N ×1 at 0.7883 0.6088 0.6084; neighbours 1 N at 1.10 Å
Volume 37.7 Å³ per formula unit, formation energy 18 kcal/mol

### CrN2
Space group Cc (No. 9), 36 atoms in the conventional cell
Cell: a = 14.730 Å, b = 5.342 Å, c = 9.589 Å, β = 129.57 °
Cr ×4 at 0.4983 0.4777 0.2493; neighbours 4 N at 1.64–1.82 Å
Cr ×4 at 0.3281 0.7666 0.3240; neighbours 4 N at 1.65–1.84 Å
Cr ×4 at 0.1662 0.2699 0.1687; neighbours 4 N at 1.66–1.83 Å
N ×4 at 0.2063 0.6007 0.2224; neighbours 2 Cr at 1.65–1.83 Å
N ×4 at 0.2945 0.0726 0.2811; neighbours 2 Cr at 1.68–1.80 Å
N ×4 at 0.4086 0.6660 0.2545; neighbours 2 Cr at 1.69–1.77 Å
N ×4 at 0.5930 0.6788 0.2375; neighbours 2 Cr at 1.66–1.82 Å
N ×4 at 0.4199 0.6983 0.5676; neighbours 2 Cr at 1.64–1.84 Å
N ×4 at 0.5843 0.7204 0.9467; neighbours 2 Cr at 1.67–1.80 Å
Volume 48.5 Å³ per formula unit, formation energy 36 kcal/mol

### CrN2
Space group P1 (No. 1), 96 atoms in the conventional cell
Cell: a = 6.390 Å, b = 9.279 Å, c = 21.331 Å, α = 91.24 °, β = 92.99 °, γ = 99.80 °
Cr: neighbours 4 to 6 N at 1.56–2.61 Å, 0 to 3 Cr at 2.43–2.61 Å
N: neighbours 0 to 4 Cr at 1.56–2.61 Å, 0 to 1 N at 1.10–1.24 Å
Volume 38.9 Å³ per formula unit, formation energy 16 kcal/mol